## Polymorphs of CoS (computed, from a machine-learned potential, ±1.3 kJ/mol)

A) P4/nmm, 31.9 Å³ per formula unit, energy above the lowest 1.9 kJ/mol; a = 3.608 Å, c = 4.894 Å; origin choice 2
   Co (0.250, 0.750, 0.000): 4 S at 2.20 Å, 4 Co at 2.55 Å
   S (0.750, 0.750, 0.742): 4 Co at 2.20 Å

B) P6_3/mmc, 25.4 Å³ per formula unit, energy above the lowest 0.0 kJ/mol; a = 3.360 Å, c = 5.204 Å
   Co (0.000, 0.000, 0.500): 6 S at 2.34 Å
   S (0.667, 0.333, 0.750): 6 Co at 2.34 Å

---

## Lowest-energy products of mixtures of solids, 0 K

Co2S3 + 3 PbS2 → 2 S + 2 CoS2 + 3 PbS
Formation energies (kcal/mol): Co2S3 -60; PbS2 -21; S 0; CoS2 -34; PbS -23.
ΔE = 2×(0) + 2×(-34) + 3×(-23) − 1×(-60) − 3×(-21) = -14 ± 11 kcal/mol

Lu2Se3 + 3 Ba → 2 Lu + 3 BaSe
Formation energies (kcal/mol): Lu2Se3 -244.4; Ba 0.0; Lu 0.0; BaSe -110.4.
ΔE = 2×(0.0) + 3×(-110.4) − 1×(-244.4) − 3×(0.0) ≈ -87 ± 7 kcal/mol

CaSe + Sm2Se3: no products of lower energy found

SnTe + BaTe: no products of lower energy found

---

## Polymorphs of LiCoS2 (±7 meV/atom)

a) R3m, 60.8 Å³ per formula unit, energy above the lowest 60 meV/atom
   Li: 4 S at 2.36–2.43 Å
   Co: 6 S at 2.26–2.30 Å
   S: 3 Co at 2.26 Å, 1 Li at 2.36 Å
   S: 3 Co at 2.30 Å, 3 Li at 2.43 Å
b) Fd-3m, 55.8 Å³ per formula unit, energy above the lowest 49 meV/atom
   Li: 6 S at 2.54 Å
   Co: 6 S at 2.29 Å
   S: 3 Co at 2.29 Å, 3 Li at 2.54 Å
c) Pmmn, 58.6 Å³ per formula unit, energy above the lowest 88 meV/atom
   Li: 6 S at 2.44–2.77 Å
   Co: 6 S at 2.23–2.29 Å
   S: 2 Co at 2.29 Å, 5 Li at 2.44–2.77 Å
   S: 4 Co at 2.23–2.26 Å, 1 Li at 2.56 Å
d) P-3m1, 55.9 Å³ per formula unit, energy above the lowest 0 meV/atom
   Li: 6 S at 2.56 Å
   Co: 6 S at 2.28 Å
   S: 3 Co at 2.28 Å, 3 Li at 2.56 Å

---

## Polymorphs of Li2CoS2O8 (±8 kJ/mol)

A) P2_1/c, 147.4 Å³ per formula unit, relative energy 0.0 kJ/mol; a = 4.948 Å, b = 8.036 Å, c = 8.716 Å, β = 121.7 °
   Li: 5 O at 1.88–2.17 Å
   Co: 6 O at 2.07–2.13 Å
   S: 4 O at 1.45–1.48 Å
   O: 1 S at 1.45–1.48 Å, 1 to 2 Li at 1.88–2.17 Å, 0 to 1 Co at 2.07–2.13 Å

B) Pbca, 140.6 Å³ per formula unit, relative energy 3.6 kJ/mol; a = 9.062 Å, b = 13.551 Å, c = 9.160 Å
   Li: 5 to 6 O at 1.95–2.39 Å
   Co: 6 O at 2.03–2.12 Å
   S: 4 O at 1.46–1.49 Å
   O: 1 S at 1.46–1.49 Å, 0 to 1 Co at 2.03–2.12 Å, 1 to 2 Li at 1.95–2.39 Å

---

## Polymorphs of MgCoSiO5 (±1.2 kcal/mol)

1) P-1, 80.3 Å³ per formula unit, energy above the lowest 0.0 kcal/mol; a = 5.213 Å, b = 5.227 Å, c = 6.716 Å, α = 107.5 °, β = 106.9 °, γ = 99.6 °
   Mg: 6 O at 2.01–2.21 Å
   Co: 6 O at 1.77–1.92 Å
   Si: 4 O at 1.62–1.64 Å
   O: 0 to 1 Si at 1.62–1.64 Å, 1 to 2 Co at 1.77–1.92 Å, 1 to 2 Mg at 2.01–2.21 Å
2) C2/c, 76.3 Å³ per formula unit, energy above the lowest 0.6 kcal/mol; a = 6.179 Å, b = 8.199 Å, c = 6.618 Å, β = 114.4 °
   Mg: 7 O at 2.07–2.52 Å
   Co: 6 O at 1.80–1.90 Å
   Si: 4 O at 1.62 Å
   O: 0 to 1 Si at 1.62 Å, 1 to 2 Co at 1.80–1.90 Å, 1 to 2 Mg at 2.07–2.52 Å

---

## QCoSi2, Q = La, Ce, Nd, Sm, Tb, Dy, Ho, Er and Tm, space group Cmcm (No. 63) (±5 kJ/mol per atom)

| compound | a (Å) | b (Å) | c (Å) | Q–Si distance (Å) | formation energy from the elements (kJ/mol) |
| --- | --- | --- | --- | --- | --- |
| LaCoSi2 | 4.223 | 16.576 | 4.087 | 3.12 | -283 |
| CeCoSi2 | 4.093 | 16.375 | 4.029 | 3.07 | -312 |
| NdCoSi2 | 4.120 | 16.409 | 4.011 | 3.07 | -297 |
| SmCoSi2 | 4.083 | 16.324 | 3.986 | 3.05 | -298 |
| TbCoSi2 | 4.022 | 16.263 | 3.953 | 3.02 | -300 |
| DyCoSi2 | 4.002 | 16.289 | 3.938 | 3.01 | -299 |
| HoCoSi2 | 3.985 | 16.298 | 3.925 | 3.00 | -298 |
| ErCoSi2 | 3.970 | 16.289 | 3.913 | 2.99 | -295 |
| TmCoSi2 | 3.953 | 16.330 | 3.896 | 2.98 | -289 |

---

## LCoSi3, L = La, Ce, Nd, Sm, Gd and Tb, space group I4mm (No. 107) (±0.05 eV per atom)

compound: LaCoSi3, CeCoSi3, NdCoSi3, SmCoSi3, GdCoSi3, TbCoSi3
a (Å): 4.163, 4.116, 4.090, 4.064, 4.051, 4.032
c (Å): 9.638, 9.550, 9.583, 9.558, 9.541, 9.526
L–Si distance (Å): 3.05, 3.01, 2.98, 2.96, 2.96, 2.94
formation energy (eV per formula unit): −3.27, −3.50, −3.38, −3.34, −3.26, −3.27

---

## M3Co2Si3, M = Ho, Er, Tm and Lu, space group Cmcm (No. 63) (±0.05 eV/atom)

compound: Ho3Co2Si3, Er3Co2Si3, Tm3Co2Si3, Lu3Co2Si3
a (Å): 4.072, 4.060, 4.052, 4.035
b (Å): 10.318, 10.273, 10.228, 10.153
c (Å): 13.466, 13.409, 13.356, 13.251
energy of formation (eV/atom): -0.794, -0.805, -0.802, -0.816

---

## JCoSi, J = Ti, Zr and Hf, space group Pnma (No. 62) (±5 kJ/mol per atom)

| compound | a (Å) | b (Å) | c (Å) | volume per formula unit (Å³) | J–Si distance (Å) | energy of formation (kJ/mol) |
| --- | --- | --- | --- | --- | --- | --- |
| TiCoSi | 6.092 | 3.706 | 6.898 | 38.9 | 2.61 | −229 |
| ZrCoSi | 6.432 | 3.839 | 7.147 | 44.1 | 2.75 | −259 |
| HfCoSi | 6.357 | 3.810 | 7.103 | 43.0 | 2.72 | −258 |

---

## MCo9Si4, M = La, Ce, Pr, Nd, Sm, Gd, Tb and Er, space group I4/mcm (No. 140) (±1.2 kcal/mol per atom)

| compound | a (Å) | c (Å) | volume per formula unit (Å³) | M–Co distance (Å) | formation energy from the elements (kcal/mol) |
| --- | --- | --- | --- | --- | --- |
| LaCo9Si4 | 7.750 | 11.531 | 173.1 | 3.15 | -142 |
| CeCo9Si4 | 7.720 | 11.479 | 171.0 | 3.13 | -148 |
| PrCo9Si4 | 7.722 | 11.494 | 171.3 | 3.14 | -144 |
| NdCo9Si4 | 7.714 | 11.485 | 170.8 | 3.13 | -144 |
| SmCo9Si4 | 7.700 | 11.465 | 169.9 | 3.12 | -143 |
| GdCo9Si4 | 7.691 | 11.451 | 169.3 | 3.12 | -143 |
| TbCo9Si4 | 7.683 | 11.444 | 168.9 | 3.11 | -143 |
| ErCo9Si4 | 7.668 | 11.428 | 168.0 | 3.10 | -141 |